## Crystal structures of V2UO8 (calculated, ±7 meV/atom)

a) P2_1/c, 124.9 Å³ per formula unit, energy above the lowest 87 meV/atom
   U: 8 O at 1.93–2.57 Å
   V: 5 to 6 O at 1.62–2.28 Å
   O: 0 to 2 V at 1.62–2.28 Å, 0 to 2 U at 1.93–2.57 Å
b) Pnma, 178.3 Å³ per formula unit, energy above the lowest 0 meV/atom
   U: 7 O at 1.76–2.45 Å
   V: 4 O at 1.65–1.78 Å
   O: 0 to 2 V at 1.65–1.78 Å, 0 to 2 U at 1.76–2.45 Å

---

## Crystal structures of UWB4

a) Cmmm, 62.5 Å³ per formula unit, relative energy 1 meV/atom
   U: 14 B at 2.66–2.79 Å, 4 W at 3.01–3.12 Å, 5 U at 3.62–3.80 Å
   B: 3 B at 1.75–1.89 Å, 2 W at 2.37 Å, 4 U at 2.75–2.79 Å
   B: 3 B at 1.76–1.89 Å, 2 W at 2.34 Å, 4 U at 2.75 Å
   B: 3 B at 1.75 Å, 4 W at 2.40 Å, 2 U at 2.66 Å
   W: 10 B at 2.34–2.40 Å, 3 W at 2.62–3.62 Å, 4 U at 3.01–3.12 Å

b) Pbam, 62.5 Å³ per formula unit, relative energy 0 meV/atom
   U: 14 B at 2.66–2.80 Å, 4 W at 3.01–3.11 Å, 5 U at 3.63–3.80 Å
   B: 3 B at 1.76–1.89 Å, 2 W at 2.38 Å, 4 U at 2.72–2.80 Å
   B: 3 B at 1.75–1.86 Å, 2 W at 2.38 Å, 4 U at 2.75–2.78 Å
   B: 3 B at 1.76–1.89 Å, 2 W at 2.34 Å, 4 U at 2.74–2.78 Å
   B: 3 B at 1.76 Å, 4 W at 2.40 Å, 2 U at 2.66 Å
   W: 10 B at 2.34–2.41 Å, 3 W at 2.62–3.63 Å, 4 U at 3.01–3.11 Å

---

## Crystal structures of Li2UW2O10 (±10 kJ/mol)

A) P1, 185.7 Å³ per formula unit, energy above the lowest 0.0 kJ/mol
   Li: 4 to 5 O at 1.88–2.46 Å
   U: 7 O at 1.84–2.45 Å
   W: 6 O at 1.75–2.22 Å
   O: 0 to 2 W at 1.75–2.22 Å, 0 to 2 U at 1.84–2.45 Å, 0 to 2 Li at 1.88–2.46 Å

B) P2_12_12, 183.1 Å³ per formula unit, energy above the lowest 11.3 kJ/mol
   Li: 4 to 5 O at 1.89–2.38 Å
   U: 7 O at 1.84–2.42 Å
   W: 6 O at 1.75–2.19 Å
   O: 0 to 2 W at 1.75–2.19 Å, 0 to 2 U at 1.84–2.42 Å, 0 to 2 Li at 1.89–2.38 Å

C) Pc, 186.4 Å³ per formula unit, energy above the lowest 45.3 kJ/mol
   Li: 4 O at 1.85–2.13 Å
   U: 7 O at 1.77–2.49 Å
   W: 6 O at 1.72–2.20 Å
   O: 0 to 2 W at 1.72–2.20 Å, 0 to 2 U at 1.77–2.49 Å, 0 to 3 Li at 1.85–2.13 Å

---

## Relaxed crystal structure (±0.04 eV/atom)

### UW2O8
Space group Pbca (No. 61), 88 atoms in the conventional cell
Cell: a = 9.493 Å, b = 14.276 Å, c = 10.235 Å
U ×8 at 0.2259 0.1093 0.0341
W ×8 at 0.1926 0.6495 0.3956
W ×8 at 0.9934 0.0594 0.7251
O ×8 at 0.7391 0.4644 0.5747
O ×8 at 0.2375 0.6804 0.2331
O ×8 at 0.7735 0.7300 0.9960
O ×8 at 0.0830 0.9672 0.6442
O ×8 at 0.4924 0.1469 0.4199
O ×8 at 0.6304 0.5107 0.8358
O ×8 at 0.5892 0.6362 0.6091
O ×8 at 0.6138 0.3787 0.1750
Volume 173.4 Å³ per formula unit, formation energy -2.591 eV/atom

---

## Crystal structures of Ba8CaY2U4O24 (±30 kJ/mol)

a) P-1, 644.3 Å³ per formula unit, energy above the lowest 0.0 kJ/mol
   Ba: 11 to 12 O at 2.65–3.63 Å
   Ca: 6 O at 2.30–2.34 Å
   Y: 6 O at 2.24–2.26 Å
   U: 6 O at 1.96–2.18 Å
   O: 1 U at 1.96–2.18 Å, 0 to 1 Y at 2.24–2.26 Å, 3 to 4 Ba at 2.65–3.63 Å, 0 to 1 Ca at 2.30–2.34 Å

b) I4/mmm, 647.1 Å³ per formula unit, energy above the lowest 108.7 kJ/mol
   Ba: 12 O at 2.90–3.28 Å
   Ca: 6 O at 2.26–2.29 Å
   Y: 6 O at 2.20 Å
   U: 6 O at 1.99–2.13 Å
   O: 1 U at 1.99–2.13 Å, 0 to 1 Y at 2.20 Å, 4 Ba at 2.90–3.28 Å, 0 to 1 Ca at 2.26–2.29 Å

---

## Relaxed crystal structure (±0.07 eV/atom)

### YUAl4
Space group F-43m (No. 216), 24 atoms in the conventional cell
Cell: a = 7.826 Å
Y ×4 at 0.7500 0.7500 0.2500; neighbours 12 Al at 3.25 Å, 4 U at 3.39 Å
U ×4 at 0.5000 0.0000 0.0000; neighbours 12 Al at 3.24 Å, 4 Y at 3.39 Å
Al ×16 at 0.6255 0.1255 0.3745; neighbours 6 Al at 2.76–2.78 Å, 3 U at 3.24 Å, 3 Y at 3.25 Å
Volume 119.8 Å³ per formula unit, formation energy -0.385 eV/atom